# Crystal structures (calculated, ±1.2 kcal/mol per atom)

### RbNiO2
Space group Fd-3m (No. 227), 32 atoms in the conventional cell, origin choice 2
Cell: a = 8.278 Å
Rb ×8 at 0.3750 0.8750 0.8750; neighbours 12 O at 3.43 Å
Ni ×8 at 0.3750 0.3750 0.8750; neighbours 4 O at 1.79 Å
O ×16 at 0.0000 0.0000 0.0000; neighbours 2 Ni at 1.79 Å, 6 Rb at 3.43 Å
Volume 70.9 Å³ per formula unit, formation energy -99 kcal/mol

### CaSnO3
Space group P-1 (No. 2), 10 atoms in the conventional cell
Cell: a = 4.427 Å, b = 5.448 Å, c = 6.629 Å, α = 91.50 °, β = 93.31 °, γ = 92.09 °
Ca ×2 at 0.7661 0.2410 0.9174; neighbours 7 O at 2.27–3.11 Å
Sn ×2 at 0.2183 0.2473 0.5009; neighbours 4 O at 2.03–2.65 Å
O ×2 at 0.1284 0.3466 0.1787; neighbours 1 O at 1.50 Å, 1 Sn at 2.23 Å, 2 Ca at 2.34–2.39 Å
O ×2 at 0.2224 0.8881 0.4102; neighbours 3 Sn at 2.03–2.65 Å, 1 Ca at 2.27 Å
O ×2 at 0.7244 0.8059 0.9767; neighbours 1 O at 1.50 Å, 4 Ca at 2.33–3.11 Å
Volume 79.7 Å³ per formula unit, formation energy -204 kcal/mol

### Hg3N2Cl6
Space group Pmna (No. 53), 22 atoms in the conventional cell
Cell: a = 5.903 Å, b = 7.841 Å, c = 14.068 Å
Hg ×4 at 0.0000 0.8277 0.1065; neighbours 5 Cl at 2.28–3.11 Å
Hg ×2 at 0.0000 0.5000 0.5000; neighbours 2 Cl at 2.29 Å
N ×4 at 0.0000 0.3091 0.3141
Cl ×4 at 0.0000 0.5382 0.1242; neighbours 1 Hg at 2.28 Å
Cl ×4 at 0.0000 0.1182 0.1127; neighbours 2 Hg at 2.28–3.11 Å
Cl ×4 at 0.0000 0.7807 0.4541; neighbours 3 Hg at 2.29–3.09 Å
Volume 325.6 Å³ per formula unit, formation energy 75 kcal/mol

### SmMo6Se8
Space group R-3 (No. 148), 45 atoms in the conventional cell
Cell: a = 9.369 Å, c = 11.885 Å
Sm ×3 at 0.6667 0.3333 0.3333; neighbours 8 Se at 2.85–3.06 Å
Mo ×18 at 0.3151 0.4938 0.2607; neighbours 5 Se at 2.51–2.72 Å, 4 Mo at 2.67–2.72 Å
Se ×6 at 0.3333 0.6667 0.4270; neighbours 3 Mo at 2.51 Å, 1 Sm at 2.85 Å
Se ×18 at 0.3780 0.0075 0.2493; neighbours 4 Mo at 2.56–2.72 Å, 1 Sm at 3.06 Å
Volume 301.2 Å³ per formula unit, formation energy -293 kcal/mol

### DyPaO3
Space group Pmm2 (No. 25), 5 atoms in the conventional cell
Cell: a = 3.747 Å, b = 3.827 Å, c = 5.362 Å
Dy ×1 at 0.5000 0.5000 0.1417; neighbours 6 O at 2.31–2.40 Å
Pa ×1 at 0.0000 0.0000 0.6587; neighbours 6 O at 2.27–2.29 Å
O ×1 at 0.5000 0.0000 0.9017; neighbours 2 Pa at 2.28 Å, 2 Dy at 2.31 Å
O ×1 at 0.0000 0.5000 0.8859; neighbours 2 Pa at 2.27 Å, 2 Dy at 2.32 Å
O ×1 at 0.5000 0.0000 0.4121; neighbours 2 Pa at 2.29 Å, 2 Dy at 2.40 Å
Volume 76.9 Å³ per formula unit, formation energy -408 kcal/mol

### MgPd2Sb
Space group Fm-3m (No. 225), 16 atoms in the conventional cell
Cell: a = 6.422 Å
Mg ×4 at 0.5000 0.5000 0.5000; neighbours 8 Pd at 2.78 Å, 6 Sb at 3.21 Å
Sb ×4 at 0.5000 0.5000 0.0000; neighbours 8 Pd at 2.78 Å, 6 Mg at 3.21 Å
Pd ×8 at 0.7500 0.7500 0.2500; neighbours 4 Sb at 2.78 Å, 4 Mg at 2.78 Å, 6 Pd at 3.21 Å
Volume 66.2 Å³ per formula unit, formation energy -62 kcal/mol